## Crystal structure (computed, ±0.05 eV/atom)

### Li2HN
Space group Imma (No. 74), 64 atoms in the conventional cell
Cell: a = 7.017 Å, b = 7.045 Å, c = 9.964 Å
Li ×4 at 0.0000 0.7500 0.6173; neighbours 4 N at 2.10–2.12 Å
Li ×4 at 0.5000 0.2500 0.6237; neighbours 4 N at 2.14–2.29 Å
Li ×4 at 0.5000 0.2500 0.3941; neighbours 4 N at 1.94–2.05 Å
Li ×4 at 0.2500 0.2500 0.2500; neighbours 6 N at 2.34–2.40 Å
Li ×16 at 0.7667 0.0076 0.8844; neighbours 4 N at 2.08–2.37 Å
H ×8 at 0.8587 0.7500 0.4493; neighbours 1 N at 1.03 Å
H ×8 at 0.5000 0.0826 0.8062; neighbours 1 N at 1.03 Å
N ×8 at 0.7396 0.2500 0.4909; neighbours 1 H at 1.03 Å, 8 Li at 1.94–2.40 Å
N ×8 at 0.0000 0.9696 0.7591; neighbours 1 H at 1.03 Å, 9 Li at 2.05–2.37 Å
Volume 30.8 Å³ per formula unit, formation energy -0.553 eV/atom